# Crystal structures (computed, ±0.05 eV/atom)

CaTmIn2
Space group Fm-3m (No. 225), 16 atoms in the conventional cell
Cell: a = 7.498 Å
Ca ×4 at 0.0000 0.0000 0.0000
Tm ×4 at 0.5000 0.5000 0.5000
In ×8 at 0.2500 0.2500 0.7500
Volume 105.4 Å³ per formula unit, formation energy -0.492 eV/atom

Rb4PbBr6
Space group R-3c (No. 167), 66 atoms in the conventional cell
Cell: a = 13.131 Å, c = 16.290 Å
Rb ×6 at 0.0000 0.0000 0.7500
Rb ×18 at 0.7149 0.6667 0.9167
Pb ×6 at 0.3333 0.6667 0.1667
Br ×36 at 0.9665 0.1663 0.1067
Volume 405.4 Å³ per formula unit, formation energy -1.725 eV/atom